Relaxed crystal structures (computed, ±1.2 kcal/mol per atom)

### Dy3Ir4Ge13
Space group Pm-3n (No. 223), 40 atoms in the conventional cell
Cell: a = 8.917 Å
Dy ×6 at 0.5000 0.0000 0.2500; neighbours 12 Ge at 3.09–3.21 Å, 4 Ir at 3.15 Å, 2 Dy at 4.46 Å
Ge ×2 at 0.0000 0.0000 0.0000
Ge ×24 at 0.3079 0.8551 0.0000; neighbours 2 Ir at 2.47 Å, 1 Ge at 2.58 Å, 3 Dy at 3.09–3.21 Å
Ir ×8 at 0.2500 0.7500 0.2500; neighbours 6 Ge at 2.47 Å, 3 Dy at 3.15 Å
Volume 354.5 Å³ per formula unit, formation energy -255 kcal/mol
Same arrangement of atoms: Y3Ir4Ge13, Nd3Ru4Ge13, Lu3Os4Ge13, Lu3Rh4Ge13

---

### Dy5Ir4Ge10
Space group P4/mbm (No. 127), 38 atoms in the conventional cell
Cell: a = 12.855 Å, c = 4.302 Å
Dy ×2 at 0.0000 0.0000 0.0000; neighbours 12 Ge at 2.94–3.32 Å, 4 Ir at 3.17 Å, 2 Dy at 4.30 Å
Dy ×4 at 0.1738 0.6738 0.5000; neighbours 8 Ge at 2.90–3.08 Å, 4 Ir at 3.10 Å, 5 Dy at 3.79–4.30 Å
Dy ×4 at 0.3848 0.8848 0.5000; neighbours 10 Ge at 3.24–3.32 Å, 4 Ir at 3.30 Å, 6 Dy at 3.79–4.30 Å
Ge ×4 at 0.0670 0.5670 0.0000; neighbours 1 Ge at 2.44 Å, 2 Ir at 2.48 Å, 6 Dy at 2.90–3.24 Å
Ge ×8 at 0.1635 0.2001 0.0000; neighbours 2 Ir at 2.44–2.54 Å, 1 Ge at 2.48 Å, 5 Dy at 3.02–3.32 Å
Ge ×8 at 0.1561 0.0048 0.5000; neighbours 2 Ir at 2.45 Å, 2 Ge at 2.84 Å, 4 Dy at 2.94–3.32 Å
Ir ×8 at 0.2457 0.0204 0.0000; neighbours 5 Ge at 2.44–2.54 Å, 5 Dy at 3.10–3.30 Å
Volume 355.4 Å³ per formula unit, formation energy -373 kcal/mol
Same arrangement of atoms: Er5Ir4Ge10, Er5Rh4Ge10, Ho5Ir4Ge10, Sc5Ir4Si10

---

### DyIrGe
Space group Pnma (No. 62), 12 atoms in the conventional cell
Cell: a = 6.835 Å, b = 4.251 Å, c = 7.541 Å
Dy ×4 at 0.9946 0.7500 0.1902; neighbours 6 Ge at 2.95–3.49 Å, 6 Ir at 3.02–3.27 Å, 6 Dy at 3.53–4.25 Å
Ge ×4 at 0.2923 0.2500 0.1110; neighbours 4 Ir at 2.53–2.60 Å, 6 Dy at 2.95–3.49 Å
Ir ×4 at 0.1591 0.2500 0.4346; neighbours 4 Ge at 2.53–2.60 Å, 6 Dy at 3.02–3.27 Å, 2 Ir at 3.20 Å
Volume 54.8 Å³ per formula unit, formation energy -69 kcal/mol

---

### DyMn2Ge2
Space group I4/mmm (No. 139), 10 atoms in the conventional cell
Cell: a = 3.943 Å, c = 10.837 Å
Dy ×2 at 0.0000 0.0000 0.0000; neighbours 8 Ge at 3.06 Å, 8 Mn at 3.35 Å, 4 Dy at 3.94 Å
Mn ×4 at 0.5000 0.0000 0.7500; neighbours 4 Ge at 2.45 Å, 4 Mn at 2.79 Å, 4 Dy at 3.35 Å
Ge ×4 at 0.0000 0.0000 0.6160; neighbours 4 Mn at 2.45 Å, 1 Ge at 2.51 Å, 4 Dy at 3.06 Å
Volume 84.3 Å³ per formula unit, formation energy -68 kcal/mol
Same arrangement of atoms: EuZn2Ga2, YbZn2Ga2, Mg2EuGa2, CaFe2Si2

---

Relaxed crystal structures (±5 kJ/mol per atom)

Dy2Ge2O7
Space group P-1 (No. 2), 44 atoms in the conventional cell
Cell: a = 6.764 Å, b = 6.768 Å, c = 12.274 Å, α = 95.59 °, β = 91.14 °, γ = 92.02 °
Dy ×2 at 0.0394 0.3341 0.1147; neighbours 8 O at 2.25–3.07 Å
Dy ×2 at 0.1122 0.1029 0.3607; neighbours 8 O at 2.25–2.65 Å
Dy ×2 at 0.3132 0.8337 0.1149; neighbours 8 O at 2.29–2.64 Å
Dy ×2 at 0.3840 0.1949 0.6334; neighbours 8 O at 2.22–3.14 Å
Ge ×2 at 0.1319 0.6310 0.3786; neighbours 4 O at 1.72–1.77 Å
Ge ×2 at 0.1660 0.1417 0.8858; neighbours 4 O at 1.72–1.77 Å
Ge ×2 at 0.3856 0.7129 0.5975; neighbours 4 O at 1.72–1.77 Å
Ge ×2 at 0.5073 0.3404 0.1704; neighbours 4 O at 1.73–1.85 Å
O ×2 at 0.9994 0.6651 0.0808; neighbours 1 Ge at 1.77 Å, 3 Dy at 2.34–2.41 Å
O ×2 at 0.9979 0.9737 0.8134; neighbours 1 Ge at 1.75 Å, 3 Dy at 2.25–2.64 Å
O ×2 at 0.0519 0.2127 0.5700; neighbours 1 Ge at 1.75 Å, 3 Dy at 2.37–2.65 Å
O ×2 at 0.0561 0.4111 0.3044; neighbours 1 Ge at 1.72 Å, 2 Dy at 2.30–2.34 Å
O ×2 at 0.2350 0.0911 0.0163; neighbours 1 Ge at 1.73 Å, 2 Dy at 2.29–2.40 Å
O ×2 at 0.2239 0.8989 0.6280; neighbours 1 Ge at 1.72 Å, 2 Dy at 2.24–2.28 Å
O ×2 at 0.2793 0.7986 0.3109; neighbours 1 Ge at 1.76 Å, 3 Dy at 2.36–2.46 Å
O ×2 at 0.2935 0.5586 0.4819; neighbours 2 Ge at 1.77 Å, 1 Dy at 3.14 Å
O ×2 at 0.2970 0.7125 0.9147; neighbours 1 Ge at 1.73 Å, 2 Dy at 2.30–2.51 Å
O ×2 at 0.3703 0.2070 0.8145; neighbours 1 Ge at 1.72 Å, 2 Dy at 2.22–2.33 Å
O ×2 at 0.3364 0.4956 0.1216; neighbours 1 Ge at 1.73 Å, 2 Dy at 2.25–2.31 Å
O ×2 at 0.3855 0.1387 0.2224; neighbours 1 Ge at 1.75 Å, 3 Dy at 2.37–3.07 Å
O ×2 at 0.4098 0.1593 0.4493; neighbours 1 Ge at 1.74 Å, 3 Dy at 2.26–2.92 Å
O ×2 at 0.4030 0.5393 0.6950; neighbours 2 Ge at 1.76–1.85 Å, 1 Dy at 2.38 Å
Volume 139.7 Å³ per formula unit, formation energy -3124 kJ/mol

---

Dy3Os4Ge13
Space group Pm-3n (No. 223), 40 atoms in the conventional cell
Cell: a = 8.966 Å
Dy ×6 at 0.0000 0.5000 0.7500; neighbours 12 Ge at 3.16–3.22 Å, 4 Os at 3.17 Å, 2 Dy at 4.48 Å
Ge ×2 at 0.5000 0.5000 0.5000
Ge ×24 at 0.7979 0.3555 0.5000; neighbours 2 Os at 2.47 Å, 1 Ge at 2.59 Å, 3 Dy at 3.16–3.22 Å
Os ×8 at 0.7500 0.2500 0.7500; neighbours 6 Ge at 2.47 Å, 3 Dy at 3.17 Å
Volume 360.4 Å³ per formula unit, formation energy -710 kJ/mol
Same arrangement of atoms: Gd3Ir4Ge13, Tm3Os4Ge13, Lu3Co4Ge13, Y3Os4Ge13

---

DyPdGe
Space group Pmmn (No. 59), 24 atoms in the conventional cell, origin choice 2
Cell: a = 4.363 Å, b = 13.817 Å, c = 7.522 Å
Dy ×4 at 0.7500 0.5010 0.7135; neighbours 6 Pd at 2.92–3.11 Å, 6 Ge at 3.02–3.19 Å, 6 Dy at 3.49–4.36 Å
Dy ×2 at 0.7500 0.2500 0.7866; neighbours 6 Pd at 3.08 Å, 6 Ge at 3.09–3.15 Å, 6 Dy at 3.51–4.36 Å
Dy ×2 at 0.7500 0.7500 0.7945; neighbours 6 Ge at 2.98 Å, 6 Pd at 3.18–3.19 Å, 6 Dy at 3.49–4.36 Å
Ge ×4 at 0.7500 0.6068 0.0910; neighbours 4 Pd at 2.54–2.79 Å, 6 Dy at 2.98–3.19 Å
Ge ×4 at 0.7500 0.1521 0.4082; neighbours 3 Pd at 2.53–2.58 Å, 1 Ge at 2.70 Å, 6 Dy at 2.99–3.16 Å
Pd ×4 at 0.7500 0.6410 0.4227; neighbours 3 Ge at 2.53 Å, 6 Dy at 2.92–3.18 Å, 1 Pd at 3.01 Å
Pd ×4 at 0.7500 0.0953 0.0811; neighbours 4 Ge at 2.54–2.79 Å, 6 Dy at 2.97–3.19 Å
Volume 56.7 Å³ per formula unit, formation energy -315 kJ/mol

---

Dy2PdGe6
Space group Amm2 (No. 38), 18 atoms in the conventional cell
Cell: a = 4.060 Å, b = 3.987 Å, c = 21.666 Å
Dy ×2 at 0.5000 0.0000 0.7786; neighbours 10 Ge at 2.97–3.12 Å, 6 Dy at 3.99–4.06 Å
Dy ×2 at 0.5000 0.5000 0.6156; neighbours 10 Ge at 3.07–3.37 Å, 4 Pd at 3.10 Å, 6 Dy at 3.99–4.06 Å
Ge ×2 at 0.5000 0.5000 0.9939; neighbours 2 Pd at 2.46 Å, 5 Ge at 2.46–2.85 Å, 2 Dy at 3.31 Å
Ge ×2 at 0.5000 0.5000 0.8801; neighbours 5 Ge at 2.46–2.85 Å, 2 Dy at 2.97 Å
Ge ×2 at 0.0000 0.0000 0.9925; neighbours 2 Pd at 2.45 Å, 5 Ge at 2.47–2.85 Å, 2 Dy at 3.35 Å
Ge ×2 at 0.0000 0.0000 0.8786; neighbours 5 Ge at 2.47–2.85 Å, 2 Dy at 2.97 Å
Ge ×2 at 0.0000 0.0000 0.6690; neighbours 1 Pd at 2.40 Å, 2 Ge at 2.52 Å, 6 Dy at 3.07–3.12 Å
Ge ×2 at 0.0000 0.5000 0.7400; neighbours 2 Ge at 2.52 Å, 6 Dy at 2.97–3.37 Å
Pd ×2 at 0.0000 0.0000 0.5583; neighbours 5 Ge at 2.40–2.46 Å, 4 Dy at 3.10 Å
Volume 175.4 Å³ per formula unit, formation energy -496 kJ/mol